## Crystal structure (calculated, ±0.03 eV/atom)

CsK2MoF6
Space group Fm-3m (No. 225), 40 atoms in the conventional cell
Cell: a = 9.501 Å
Cs ×4 at 0.0000 0.0000 0.5000; neighbours 6 F at 2.71 Å
K ×8 at 0.7500 0.7500 0.7500; neighbours 12 F at 3.38 Å
Mo ×4 at 0.0000 0.5000 0.5000; neighbours 6 F at 2.04 Å
F ×24 at 0.7144 0.0000 0.5000; neighbours 1 Mo at 2.04 Å, 1 Cs at 2.71 Å, 4 K at 3.38 Å
Volume 214.4 Å³ per formula unit, formation energy -2.689 eV/atom
Same arrangement of atoms: K2HgAlCl6, RbK2ScBr6, Rb2CuGaF6, Rb2AgScF6